## Relaxed crystal structure (calculated, ±0.7 kcal/mol per atom)

Hg6TiAs4Br7
Space group Pa-3 (No. 205), 72 atoms in the conventional cell
Cell: a = 12.254 Å
Ti ×4 at 0.5000 0.0000 0.5000; neighbours 6 Br at 2.57 Å
Hg ×24 at 0.5424 0.1910 0.8015; neighbours 2 As at 2.52 Å, 5 Br at 3.19–3.42 Å
As ×8 at 0.6555 0.6555 0.6555; neighbours 1 As at 2.44 Å, 3 Hg at 2.52 Å
As ×8 at 0.7295 0.2705 0.7705; neighbours 1 As at 2.44 Å, 3 Hg at 2.52 Å
Br ×24 at 0.0417 0.5484 0.3002; neighbours 1 Ti at 2.57 Å, 4 Hg at 3.19–3.36 Å
Br ×4 at 0.5000 0.5000 0.5000; neighbours 6 Hg at 3.42 Å
Volume 460.0 Å³ per formula unit, formation energy -238 kcal/mol
Same arrangement of atoms: Hg6CrAs4Br7